Crystal structures (calculated, machine-learned potential, ±0.7 kcal/mol per atom)

### ScRe2O6
Space group P2_1/c (No. 14), 18 atoms in the conventional cell
Cell: a = 7.474 Å, b = 4.786 Å, c = 5.602 Å, β = 97.62 °
Sc ×2 at 0.0000 0.5000 0.0000; neighbours 6 O at 2.09–2.14 Å
Re ×4 at 0.6503 0.0093 0.1278; neighbours 6 O at 1.94–1.99 Å, 1 Re at 2.50 Å
O ×4 at 0.8825 0.6760 0.6751; neighbours 1 Re at 1.94 Å, 2 Sc at 2.09 Å
O ×4 at 0.5691 0.7672 0.8443; neighbours 3 Re at 1.95–1.99 Å
O ×4 at 0.2519 0.7829 0.5788; neighbours 2 Re at 1.95–1.98 Å, 1 Sc at 2.14 Å
Volume 99.3 Å³ per formula unit, formation energy -464 kcal/mol

---

### Sc6ReO12
Space group R-3 (No. 148), 57 atoms in the conventional cell
Cell: a = 9.214 Å, c = 8.678 Å
Sc ×18 at 0.7504 0.7842 0.6404; neighbours 7 O at 2.03–2.66 Å
Re ×3 at 0.6667 0.3333 0.3333; neighbours 6 O at 1.91 Å
O ×18 at 0.7823 0.8071 0.3949; neighbours 4 Sc at 2.03–2.15 Å
O ×18 at 0.1462 0.5062 0.5485; neighbours 1 Re at 1.91 Å, 3 Sc at 2.17–2.66 Å
Volume 212.7 Å³ per formula unit, formation energy -1519 kcal/mol

---

### Sr2ScReO6
Space group Fm-3m (No. 225), 40 atoms in the conventional cell
Cell: a = 7.990 Å
Sr ×8 at 0.2500 0.7500 0.2500; neighbours 12 O at 2.83 Å
Sc ×4 at 0.0000 0.0000 0.0000; neighbours 6 O at 2.05 Å
Re ×4 at 0.0000 0.5000 0.0000; neighbours 6 O at 1.94 Å
O ×24 at 0.7434 0.0000 0.0000; neighbours 1 Re at 1.94 Å, 1 Sc at 2.05 Å, 4 Sr at 2.83 Å
Volume 127.5 Å³ per formula unit, formation energy -682 kcal/mol